## Crystal structures of Na2Ti2Si2O11 (calculated, ±7 meV/atom)

1) P-1, 227.5 Å³ per formula unit, energy above the lowest 0 meV/atom
   Na: 7 to 8 O at 2.26–2.79 Å
   Ti: 5 to 6 O at 1.77–2.18 Å, 0 to 1 Ti at 2.86 Å
   Si: 4 O at 1.59–1.67 Å
   O: 0 to 2 Si at 1.59–1.67 Å, 0 to 2 Na at 2.26–2.79 Å, 0 to 2 Ti at 1.77–2.18 Å, 0 to 1 O at 1.20 Å
2) P1, 227.1 Å³ per formula unit, energy above the lowest 0 meV/atom
   Na: 7 to 8 O at 2.26–2.80 Å
   Ti: 5 to 6 O at 1.77–2.18 Å, 0 to 1 Ti at 2.86 Å
   Si: 4 O at 1.59–1.67 Å
   O: 0 to 2 Si at 1.59–1.67 Å, 0 to 2 Na at 2.26–2.80 Å, 0 to 2 Ti at 1.77–2.18 Å, 0 to 1 O at 1.20 Å

## Crystal structures of Na2Ti4O9

A) P1, 173.2 Å³ per formula unit, relative energy 0 meV/atom
   Na: 6 to 8 O at 2.21–2.88 Å
   Ti: 6 O at 1.78–2.30 Å, 0 to 1 Ti at 2.90 Å
   O: 2 to 3 Ti at 1.78–2.30 Å, 0 to 4 Na at 2.21–2.88 Å

B) P1, 173.2 Å³ per formula unit, relative energy 1 meV/atom
   Na: 6 to 8 O at 2.21–2.89 Å
   Ti: 6 O at 1.78–2.24 Å
   O: 2 to 3 Ti at 1.78–2.24 Å, 0 to 4 Na at 2.21–2.89 Å

## Crystal structures of Na2TiH4O5 (±8 kJ/mol)

1) P1, 121.8 Å³ per formula unit, energy above the lowest 0.0 kJ/mol
   Na: 6 O at 2.22–2.84 Å
   Ti: 5 O at 1.74–2.02 Å
   H: 1 O at 0.96–1.02 Å
   O: 0 to 2 Ti at 1.74–2.02 Å, 2 to 4 Na at 2.22–2.84 Å, 0 to 2 H at 0.96–1.02 Å

2) Pc, 118.3 Å³ per formula unit, energy above the lowest 7.1 kJ/mol
   Na: 6 O at 2.22–2.65 Å
   Ti: 5 O at 1.75–2.00 Å
   H: 1 O at 0.96–1.00 Å
   O: 0 to 2 Ti at 1.75–2.00 Å, 2 to 4 Na at 2.22–2.65 Å, 0 to 2 H at 0.96–1.00 Å

## Crystal structures of Na2TiH4Si4O13 (±16 kJ/mol)

A) P42_12, 286.7 Å³ per formula unit, relative energy 17.6 kJ/mol; a = 7.345 Å, c = 10.628 Å
   Na: 6 O at 2.36–2.48 Å
   Ti: 5 O at 1.71–1.95 Å
   Si: 4 O at 1.59–1.63 Å
   H: 1 O at 0.97 Å
   O: 0 to 2 Si at 1.59–1.63 Å, 0 to 2 Na at 2.36–2.48 Å, 0 to 1 Ti at 1.71–1.95 Å, 0 to 2 H at 0.97 Å
B) P2_1/c, 262.7 Å³ per formula unit, relative energy 0.0 kJ/mol; a = 8.960 Å, b = 8.673 Å, c = 7.353 Å, β = 113.1 °
   Na: 7 O at 2.27–3.03 Å
   Ti: 6 O at 1.92–1.98 Å
   Si: 4 O at 1.60–1.65 Å
   H: 1 O at 0.97 Å
   O: 0 to 2 Si at 1.60–1.65 Å, 0 to 1 Ti at 1.92–1.98 Å, 0 to 2 Na at 2.27–3.03 Å, 0 to 2 H at 0.97 Å

## Crystal structures of Na2UI6 (±6 kJ/mol)

A) Fmmm, 466.1 Å³ per formula unit, relative energy 74.2 kJ/mol
   Na: 6 I at 3.15–3.31 Å
   U: 6 I at 3.00 Å
   I: 1 U at 3.00 Å, 2 Na at 3.15–3.31 Å
B) P1, 355.5 Å³ per formula unit, relative energy 9.1 kJ/mol
   Na: 6 I at 3.06–3.37 Å
   U: 6 I at 2.94–3.05 Å
   I: 1 U at 2.94–3.05 Å, 1 to 3 Na at 3.06–3.37 Å
C) R-3, 352.4 Å³ per formula unit, relative energy 0.0 kJ/mol
   Na: 6 I at 3.17 Å
   U: 6 I at 3.01 Å
   I: 1 U at 3.01 Å, 2 Na at 3.17 Å
D) P1, 357.4 Å³ per formula unit, relative energy 19.0 kJ/mol
   Na: 6 I at 3.08–3.32 Å
   U: 6 I at 2.95–3.06 Å
   I: 1 U at 2.95–3.06 Å, 1 to 3 Na at 3.08–3.32 Å

## Crystal structures of Na2V2O5 (±1.4 kcal/mol)

a) Pbcn, 134.6 Å³ per formula unit, energy above the lowest 15.1 kcal/mol; a = 6.656 Å, b = 4.820 Å, c = 16.790 Å
   Na: 5 O at 2.25–2.54 Å
   V: 4 O at 1.71–1.85 Å
   O: 1 to 2 V at 1.71–1.85 Å, 0 to 4 Na at 2.25–2.54 Å
b) Cc, 103.2 Å³ per formula unit, energy above the lowest 0.3 kcal/mol; a = 15.211 Å, b = 5.467 Å, c = 5.296 Å, β = 110.4 °
   Na: 8 O at 2.28–2.84 Å
   V: 4 to 6 O at 1.73–2.06 Å
   O: 2 V at 1.73–2.06 Å, 2 to 4 Na at 2.28–2.84 Å
c) Pnma, 111.7 Å³ per formula unit, energy above the lowest 0.0 kcal/mol; a = 9.492 Å, b = 3.892 Å, c = 24.184 Å
   Na: 6 O at 2.14–2.95 Å
   V: 5 O at 1.65–2.01 Å
   O: 1 to 3 V at 1.65–2.01 Å, 0 to 4 Na at 2.14–2.95 Å